# Mixtures of solids and their lowest-energy products at 0 K (computed, machine-learned potential)

HfO2 + MgO: no products of lower energy found
HfTe2 + 2 Eu → Hf + 2 EuTe   -486 ± 18 kJ/mol
3 CoI2 + 2 La → 3 Co + 2 LaI3   -1085 ± 20 kJ/mol
YbF3 + EuF3: no products of lower energy found
ScF3 + CuF2: no products of lower energy found
HF + PtF4: no products of lower energy found
15 PtO2 + 20 Ce → 2 Ce5O9 + Ce7O12 + 3 CePt5   -15956 ± 80 kJ/mol
ThBr4 + Nb: no products of lower energy found
MoSe2 + CeSe2: no products of lower energy found
CaBr2 + CoBr2: no products of lower energy found

* * *

4 CsF + 5 RuF4 -> Ru + 4 CsRuF6   -449 ± 60 kJ/mol
TbCl3 + AcCl3: no products of lower energy found

* * *

ScI3 + GeI4: no products of lower energy found
HgCl2 + Cd ⟶ Hg + CdCl2   -164 ± 8 kJ/mol
MnBr2 + Ir: no products of lower energy found
BaSe + U: no products of lower energy found

* * *

SnBr4 + LuBr3: no products of lower energy found
ZrO2 + Cu: no products of lower energy found
Al2S3 + Np2S5: no products of lower energy found
20 Bi2Te3 + 30 Ce → 36 Bi + Bi4Te3 + 3 Ce10Te19   -11850 ± 150 kJ/mol

* * *

WCl6 + NaCl: no products of lower energy found

10 PrI3 + 4 Er = Er4I5 + 5 Pr2I5
Formation energies (kJ/mol): PrI3 -595.13; Er 0.00; Er4I5 -980.46; Pr2I5 -1080.86.
ΔE = 1×(-980.46) + 5×(-1080.86) − 10×(-595.13) − 4×(0.00) ≈ -433 ± 80 kJ/mol

LuBr3 + RuBr3: no products of lower energy found

BeF2 + SmF3: no products of lower energy found

Dy2Se3 + 2 Ce = Dy + 2 CeSe + DySe
Formation energies (kJ/mol): Dy2Se3 -1047.3; Ce 0.0; Dy 0.0; CeSe -418.6; DySe -395.9.
ΔE = 1×(0.0) + 2×(-418.6) + 1×(-395.9) − 1×(-1047.3) − 2×(0.0) ≈ -186 ± 30 kJ/mol

Na2S + Gd = 2 Na + GdS
Formation energies (kJ/mol): Na2S -372; Gd 0; Na 0; GdS -443.
ΔE = 2×(0) + 1×(-443) − 1×(-372) − 1×(0) = -71 ± 13 kJ/mol

* * *

OsCl4 + 4 EuCl2 → Os + 4 EuCl3
Formation energies (kcal/mol): OsCl4 -57.5; EuCl2 -197.3; Os 0.0; EuCl3 -221.9.
ΔE = 1×(0.0) + 4×(-221.9) − 1×(-57.5) − 4×(-197.3) ≈ -41 ± 8 kcal/mol

PbSe + ZnSe: no products of lower energy found

Li3N + LaN: no products of lower energy found